Crystal structure (computed, from a machine-learned potential, ±0.05 eV per atom)

MoN
Space group P-6m2 (No. 187), 2 atoms in the conventional cell
Cell: a = 2.853 Å, c = 2.828 Å
Mo ×1 at 0.3333 0.6667 0.5000; neighbours 6 N at 2.17 Å, 8 Mo at 2.83–2.85 Å
N ×1 at 0.0000 0.0000 0.0000; neighbours 6 Mo at 2.17 Å
Volume 19.9 Å³ per formula unit, formation energy -0.63 eV per formula unit